Crystal structure (calculated, ±5 kJ/mol per atom)

SmNiSb3
Space group Pbcm (No. 57), 60 atoms in the conventional cell
Cell: a = 12.366 Å, b = 6.145 Å, c = 18.200 Å
Sm ×8 at 0.6999 0.4741 0.4166; neighbours 9 Sb at 3.18–3.38 Å, 2 Ni at 3.32–3.52 Å, 4 Sm at 4.10–4.55 Å
Sm ×4 at 0.3071 0.0557 0.7500; neighbours 9 Sb at 3.16–3.27 Å, 2 Ni at 3.20 Å, 4 Sm at 4.19–4.45 Å
Ni ×4 at 0.1044 0.2500 0.5000; neighbours 6 Sb at 2.57–2.60 Å, 2 Sm at 3.32 Å
Ni ×8 at 0.8994 0.3288 0.6763; neighbours 6 Sb at 2.55–2.66 Å, 1 Ni at 2.68 Å, 2 Sm at 3.20–3.52 Å
Sb ×8 at 0.9732 0.0421 0.5866; neighbours 4 Ni at 2.57–2.62 Å, 5 Sb at 3.14–3.29 Å, 1 Sm at 3.38 Å
Sb ×8 at 0.7708 0.9751 0.0842; neighbours 2 Ni at 2.58–2.61 Å, 1 Sb at 3.17 Å, 4 Sm at 3.17–3.20 Å
Sb ×4 at 0.2246 0.9493 0.2500; neighbours 2 Ni at 2.66 Å, 1 Sb at 3.01 Å, 4 Sm at 3.18–3.27 Å
Sb ×8 at 0.5033 0.2084 0.1660; neighbours 4 Sb at 3.03–3.07 Å, 4 Sm at 3.21–3.29 Å
Sb ×4 at 0.4958 0.2500 0.5000; neighbours 4 Sb at 3.03–3.07 Å, 4 Sm at 3.25–3.32 Å
Sb ×4 at 0.9395 0.6883 0.7500; neighbours 4 Ni at 2.55–2.63 Å, 3 Sb at 3.01–3.29 Å, 1 Sm at 3.16 Å
Volume 115.3 Å³ per formula unit, formation energy -350 kJ/mol